Crystal structure (computed, machine-learned potential, ±1.2 kcal/mol per atom)

LiHf2Ir
Space group Fm-3m (No. 225), 16 atoms in the conventional cell
Cell: a = 6.506 Å
Li ×4; neighbours 8 Hf at 2.82 Å, 6 Ir at 3.25 Å
Hf ×8; neighbours 4 Ir at 2.82 Å, 4 Li at 2.82 Å, 6 Hf at 3.25 Å
Ir ×4; neighbours 8 Hf at 2.82 Å, 6 Li at 3.25 Å
Volume 68.9 Å³ per formula unit, formation energy -49 kcal/mol
Same arrangement of atoms: Er2CoIr, Mg2IrPd, V2RuOs, Ta2ReZn

---

Lowest-energy products of mixtures of solids, 0 K

2 IrI3 + 3 Mg → 2 Ir + 3 MgI2   -964 ± 20 kJ/mol
GaF3 + Co: no products of lower energy found
DyN + Y → Dy + YN   -11 ± 20 kJ/mol
4 SbCl5 + 6 VCl5 → Cl2 + 2 V3Sb2Cl24   -137 ± 80 kJ/mol

---

IrI3 + HfI4: no products of lower energy found

FeCl3 + Dy ⟶ Fe + DyCl3
Formation energies (kJ/mol): FeCl3 -409.3; Dy 0.0; Fe 0.0; DyCl3 -1012.6.
ΔE = 1×(0.0) + 1×(-1012.6) − 1×(-409.3) − 1×(0.0) ≈ -603 ± 10 kJ/mol

Ag2S + FeS ⟶ 2 Ag + FeS2
Formation energies (kJ/mol): Ag2S -30; FeS -90; Ag 0; FeS2 -168.
ΔE = 2×(0) + 1×(-168) − 1×(-30) − 1×(-90) = -48 ± 16 kJ/mol

Nb2O5 + 5 Sr ⟶ 2 Nb + 5 SrO
Formation energies (kJ/mol): Nb2O5 -1918.8; Sr 0.0; Nb 0.0; SrO -593.2.
ΔE = 2×(0.0) + 5×(-593.2) − 1×(-1918.8) − 5×(0.0) ≈ -1047 ± 20 kJ/mol

LiI + AlI3: no products of lower energy found

GaF3 + XeF6: no products of lower energy found

---

IrI3 + Nd -> Ir + NdI3
Formation energies (kJ/mol): IrI3 -69; Nd 0; Ir 0; NdI3 -594.
ΔE = 1×(0) + 1×(-594) − 1×(-69) − 1×(0) = -525 ± 10 kJ/mol

3 MgBr2 + 4 Ho -> 3 HoBr2 + Mg3Ho
Formation energies (kJ/mol): MgBr2 -512.0; Ho 0.0; HoBr2 -536.7; Mg3Ho -32.2.
ΔE = 3×(-536.7) + 1×(-32.2) − 3×(-512.0) − 4×(0.0) ≈ -106 ± 20 kJ/mol

5 MoO2 + 4 Ta -> 5 Mo + 2 Ta2O5
Formation energies (kJ/mol): MoO2 -588.0; Ta 0.0; Mo 0.0; Ta2O5 -2072.4.
ΔE = 5×(0.0) + 2×(-2072.4) − 5×(-588.0) − 4×(0.0) ≈ -1205 ± 40 kJ/mol

Yb2S3 + US3: no products of lower energy found

SrS + Ac2S3: no products of lower energy found

4 Na2O + 2 CrO3 -> Na2O2 + 2 Na3CrO4
Formation energies (kJ/mol): Na2O -414; CrO3 -587; Na2O2 -500; Na3CrO4 -1512.
ΔE = 1×(-500) + 2×(-1512) − 4×(-414) − 2×(-587) = -694 ± 30 kJ/mol

5 CCl4 + 4 Ta -> 5 C + 4 TaCl5
Formation energies (kJ/mol): CCl4 -141.7; Ta 0.0; C 0.0; TaCl5 -872.9.
ΔE = 5×(0.0) + 4×(-872.9) − 5×(-141.7) − 4×(0.0) ≈ -2783 ± 60 kJ/mol

ThCl4 + CCl3: no products of lower energy found

---

IrI3 + KI: no products of lower energy found
EuBr2 + PbBr2: no products of lower energy found
HoCl3 + ZrCl4: no products of lower energy found
La2O3 + Rh: no products of lower energy found
ThI4 + Ag: no products of lower energy found
CdI2 + KI: no products of lower energy found
BaI2 + DyI3: no products of lower energy found
ZnCl2 + TaCl5: no products of lower energy found

---

IrI3 + Pt: no products of lower energy found
MgO + PdO: no products of lower energy found
UF6 + Ni → NiF2 + UF4   -3.58 ± 0.16 eV
RuS2 + PdS2: no products of lower energy found
PtS2 + Sc2S3: no products of lower energy found
Bi2O3 + Np2O5: no products of lower energy found
2 Mg3N2 + 3 Hf → 5 Mg + 2 HfN + MgHfN2   -4.79 ± 1.1 eV
3 SnCl4 + 4 Pm → 3 Sn + 4 PmCl3   -23.20 ± 0.4 eV
2 HoBr3 + 3 Ba → 2 Ho + 3 BaBr2   -6.95 ± 0.2 eV
2 As2O3 + 3 Hf → 4 As + 3 HfO2   -21.10 ± 0.3 eV

---

Ce3IrI3 polymorphs (±5 kJ/mol)

A) I4_132, 235.2 Å³ per formula unit, energy above the lowest 0.0 kJ/mol
   Ce: 4 I at 3.27–3.35 Å
   I: 4 Ce at 3.27–3.35 Å
B) I4_122, 235.4 Å³ per formula unit, energy above the lowest 0.0 kJ/mol
   Ce: 4 I at 3.27–3.36 Å
   Ce: 4 I at 3.26–3.36 Å
   I: 4 Ce at 3.27–3.36 Å
   I: 4 Ce at 3.26–3.36 Å

---

Lowest-energy products of mixtures of solids, 0 K

IrI3 + ThI4: no products of lower energy found
Np2O5 + Gd2O3: no products of lower energy found
3 OsO2 + 4 Pm → 3 Os + 2 Pm2O3   -673 ± 6 kcal/mol
3 CuSe + 2 Sc → 3 Cu + Sc2Se3   -197 ± 7 kcal/mol
HfCl4 + LaCl3: no products of lower energy found
HoI3 + ScI3: no products of lower energy found
4 Sb2O3 + 3 Pt → 6 SbO2 + Pt3Sb2   -19 ± 10 kcal/mol
NbCl5 + SbCl3: no products of lower energy found